Crystal structures (computed, machine-learned potential, ±0.03 eV/atom)

### Li7Fe5Ti12O32
Space group P1 (No. 1), 56 atoms in the conventional cell
Cell: a = 8.349 Å, b = 8.386 Å, c = 8.399 Å, α = 90.12 °, β = 90.12 °, γ = 90.06 °
Li ×1 at 0.5020 0.4980 0.0011
Li ×1 at 0.3743 0.8758 0.1247
Li ×1 at 0.8754 0.1230 0.3747
Li ×1 at 0.0016 0.5044 0.4968
Li ×1 at 0.4989 0.0034 0.5009
Li ×1 at 0.6245 0.6235 0.6234
Li ×1 at 0.1241 0.3749 0.8770
Ti ×1 at 0.1344 0.6224 0.1235
Ti ×1 at 0.8749 0.3699 0.1303
Ti ×1 at 0.6167 0.1209 0.1319
Ti ×1 at 0.1300 0.8787 0.3733
Ti ×1 at 0.3822 0.6332 0.3717
Ti ×1 at 0.6328 0.3685 0.3814
Ti ×1 at 0.8636 0.8748 0.6169
Ti ×1 at 0.1241 0.1366 0.6284
Ti ×1 at 0.3715 0.3803 0.6330
Ti ×1 at 0.8746 0.6168 0.8629
Ti ×1 at 0.6186 0.8638 0.8742
Ti ×1 at 0.3734 0.1292 0.8749
Fe ×1 at 0.7494 0.7460 0.2480
Fe ×1 at 0.2492 0.2501 0.2533
Fe ×1 at 0.2498 0.7485 0.7487
Fe ×1 at 0.7513 0.2466 0.7485
Fe ×1 at 0.0013 0.0009 0.0006
O ×1 at 0.3907 0.1229 0.1151
O ×1 at 0.8880 0.6114 0.1102
O ×1 at 0.6289 0.8936 0.1084
O ×1 at 0.1056 0.3916 0.1277
O ×1 at 0.8633 0.1468 0.1262
O ×1 at 0.3561 0.6236 0.1408
O ×1 at 0.6376 0.3604 0.1390
O ×1 at 0.1203 0.8581 0.1458
O ×1 at 0.6259 0.1420 0.3562
O ×1 at 0.1398 0.6380 0.3600
O ×1 at 0.8549 0.3809 0.3580
O ×1 at 0.3593 0.8552 0.3776
O ×1 at 0.6069 0.6089 0.3754
O ×1 at 0.1222 0.1027 0.3872
O ×1 at 0.3892 0.3901 0.3863
O ×1 at 0.8900 0.8685 0.3948
O ×1 at 0.6096 0.3737 0.6057
O ×1 at 0.1126 0.8877 0.6110
O ×1 at 0.3735 0.6067 0.6064
O ×1 at 0.8911 0.1061 0.6208
O ×1 at 0.1395 0.3572 0.6204
O ×1 at 0.6437 0.8764 0.6430
O ×1 at 0.3587 0.1420 0.6297
O ×1 at 0.8771 0.6407 0.6453
O ×1 at 0.3764 0.3617 0.8526
O ×1 at 0.8641 0.8612 0.8614
O ×1 at 0.1323 0.1274 0.8559
O ×1 at 0.6421 0.6450 0.8774
O ×1 at 0.3935 0.8903 0.8747
O ×1 at 0.8716 0.3936 0.8914
O ×1 at 0.6196 0.1104 0.8918
O ×1 at 0.1095 0.6271 0.8957
Volume 588.0 Å³ per formula unit, formation energy -2.807 eV/atom

### Rb3Pr3P4S16
Space group P-1 (No. 2), 52 atoms in the conventional cell
Cell: a = 9.216 Å, b = 10.433 Å, c = 14.411 Å, α = 83.88 °, β = 87.88 °, γ = 80.49 °
Rb ×2 at 0.6122 0.1910 0.2526
Rb ×2 at 0.7330 0.4221 0.6480
Rb ×2 at 0.2096 0.0799 0.0795
Pr ×2 at 0.7670 0.9838 0.5247
Pr ×2 at 0.7476 0.4688 0.9980
Pr ×2 at 0.2426 0.2810 0.7355
P ×2 at 0.4477 0.2523 0.5113
P ×2 at 0.0068 0.9339 0.3162
P ×2 at 0.9938 0.4285 0.1836
P ×2 at 0.4695 0.7190 0.0981
S ×2 at 0.0723 0.5334 0.6866
S ×2 at 0.0555 0.3980 0.9046
S ×2 at 0.1042 0.0604 0.8042
S ×2 at 0.6799 0.7491 0.6010
S ×2 at 0.6274 0.5897 0.4215
S ×2 at 0.5797 0.5570 0.1749
S ×2 at 0.8941 0.2883 0.1363
S ×2 at 0.5015 0.6807 0.9612
S ×2 at 0.6579 0.2509 0.4664
S ×2 at 0.9473 0.7847 0.4069
S ×2 at 0.7861 0.6301 0.8290
S ×2 at 0.2272 0.9166 0.2984
S ×2 at 0.0511 0.8989 0.6193
S ×2 at 0.4417 0.0856 0.6041
S ×2 at 0.7500 0.2621 0.8816
S ×2 at 0.5613 0.8749 0.1247
Volume 679.2 Å³ per formula unit, formation energy -1.276 eV/atom